# Crystal structures (calculated, from a machine-learned potential, ±1.2 kcal/mol per atom)

Pr6Fe13Cd
Space group I4/mcm (No. 140), 80 atoms in the conventional cell
Cell: a = 8.071 Å, c = 23.116 Å
Pr ×16 at 0.6622 0.1622 0.3132; neighbours 4 Fe at 2.95–3.32 Å, 2 Cd at 3.36 Å, 10 Pr at 3.54–4.28 Å
Pr ×8 at 0.5000 0.5000 0.1072; neighbours 12 Fe at 3.04–3.26 Å, 1 Cd at 3.30 Å, 5 Pr at 3.54–4.96 Å
Cd ×4 at 0.0000 0.0000 0.2500; neighbours 10 Pr at 3.30–3.36 Å
Fe ×16 at 0.6778 0.1778 0.4407; neighbours 9 Fe at 2.45–2.74 Å, 3 Pr at 2.95–3.17 Å
Fe ×16 at 0.7086 0.5668 0.0000; neighbours 11 Fe at 2.41–3.54 Å, 2 Pr at 3.04 Å
Fe ×16 at 0.8853 0.3853 0.4052; neighbours 7 Fe at 2.51–2.64 Å, 5 Pr at 3.11–3.32 Å
Fe ×4 at 0.0000 0.5000 0.0000; neighbours 12 Fe at 2.41–2.55 Å
Volume 376.4 Å³ per formula unit, formation energy -8 kcal/mol

BaMg14SnO16
Space group P1 (No. 1), 32 atoms in the conventional cell
Cell: a = 4.121 Å, b = 8.202 Å, c = 11.074 Å, α = 90.32 °, β = 92.01 °, γ = 90.00 °
Ba ×1 at 0.0368 0.5028 0.0456; neighbours 5 O at 2.46–2.91 Å
Mg ×1 at 0.9897 0.9993 0.5215; neighbours 6 O at 2.02–2.10 Å
Mg ×1 at 0.9915 0.4992 0.5279; neighbours 6 O at 1.99–2.45 Å
Mg ×1 at 0.5253 0.7522 0.8955; neighbours 5 O at 1.99–2.08 Å
Mg ×1 at 0.5252 0.2518 0.8953; neighbours 5 O at 1.99–2.08 Å
Mg ×1 at 0.4903 0.7496 0.5222; neighbours 6 O at 2.05–2.21 Å
Mg ×1 at 0.4903 0.2488 0.5219; neighbours 6 O at 2.05–2.20 Å
Mg ×1 at 0.4705 0.9979 0.3288; neighbours 5 O at 2.06–2.11 Å
Mg ×1 at 0.4755 0.4977 0.3349; neighbours 5 O at 2.02–2.09 Å
Mg ×1 at 0.5083 0.0007 0.7148; neighbours 6 O at 2.06–2.23 Å
Mg ×1 at 0.5093 0.5007 0.7220; neighbours 6 O at 2.05–2.26 Å
Mg ×1 at 0.9722 0.7514 0.3326; neighbours 5 O at 2.02–2.10 Å
Mg ×1 at 0.9724 0.2443 0.3319; neighbours 5 O at 2.02–2.10 Å
Mg ×1 at 0.0087 0.7519 0.7178; neighbours 6 O at 2.05–2.21 Å
Mg ×1 at 0.0086 0.2495 0.7176; neighbours 6 O at 2.05–2.21 Å
Sn ×1 at 0.0375 0.0030 0.0006; neighbours 4 O at 2.13–2.27 Å
O ×1 at 0.9706 0.9977 0.3320; neighbours 5 Mg at 2.02–2.10 Å
O ×1 at 0.9719 0.4978 0.3065; neighbours 5 Mg at 2.08–2.45 Å, 1 Ba at 2.91 Å
O ×1 at 0.0073 0.0005 0.7035; neighbours 5 Mg at 2.02–2.06 Å
O ×1 at 0.0080 0.5006 0.7079; neighbours 5 Mg at 1.99–2.07 Å
O ×1 at 0.4713 0.7458 0.3224; neighbours 5 Mg at 2.04–2.21 Å
O ×1 at 0.4716 0.2496 0.3231; neighbours 5 Mg at 2.04–2.20 Å
O ×1 at 0.5085 0.7499 0.7158; neighbours 6 Mg at 1.99–2.14 Å
O ×1 at 0.5085 0.2514 0.7157; neighbours 6 Mg at 1.99–2.14 Å
O ×1 at 0.5278 0.0022 0.9159; neighbours 3 Mg at 2.06–2.23 Å, 2 Sn at 2.26 Å
O ×1 at 0.5284 0.5022 0.9220; neighbours 3 Mg at 2.07–2.21 Å, 2 Ba at 2.46–2.48 Å
O ×1 at 0.4895 0.9991 0.5194; neighbours 6 Mg at 2.05–2.16 Å
O ×1 at 0.4905 0.4993 0.5177; neighbours 6 Mg at 2.02–2.26 Å
O ×1 at 0.0271 0.7697 0.9155; neighbours 3 Mg at 2.08–2.19 Å, 1 Sn at 2.13 Å, 1 Ba at 2.63 Å
O ×1 at 0.0271 0.2348 0.9151; neighbours 3 Mg at 2.08–2.19 Å, 1 Sn at 2.13 Å, 1 Ba at 2.62 Å
O ×1 at 0.9899 0.7459 0.5183; neighbours 6 Mg at 2.03–2.21 Å
O ×1 at 0.9900 0.2525 0.5182; neighbours 6 Mg at 2.03–2.21 Å
Volume 374.0 Å³ per formula unit, formation energy -2120 kcal/mol

Dy3Y
Space group I4/mmm (No. 139), 8 atoms in the conventional cell
Cell: a = 4.979 Å, c = 9.969 Å
Dy ×4 at 0.5000 0.0000 0.7500; neighbours 8 Dy at 3.52 Å, 4 Y at 3.52 Å
Dy ×2 at 0.5000 0.5000 0.0000; neighbours 4 Y at 3.52 Å, 8 Dy at 3.52 Å
Y ×2 at 0.5000 0.5000 0.5000; neighbours 12 Dy at 3.52 Å
Volume 123.6 Å³ per formula unit, formation energy 4 kcal/mol

Li3MnVP3O12
Space group P1 (No. 1), 40 atoms in the conventional cell
Cell: a = 8.275 Å, b = 8.280 Å, c = 9.045 Å, α = 116.80 °, β = 90.39 °, γ = 119.93 °
Li ×1 at 0.3274 0.3956 0.1388; neighbours 4 O at 1.87–2.21 Å
Li ×1 at 0.0742 0.8160 0.1432; neighbours 4 O at 1.87–2.27 Å
Li ×1 at 0.7508 0.1941 0.3731; neighbours 4 O at 1.94–2.11 Å
Li ×1 at 0.9306 0.1823 0.8581; neighbours 4 O at 1.86–2.44 Å
Li ×1 at 0.2612 0.9316 0.8633; neighbours 4 O at 1.84–2.26 Å
Li ×1 at 0.6781 0.6214 0.8782; neighbours 4 O at 1.85–2.12 Å
Mn ×1 at 0.8560 0.7098 0.5672; neighbours 6 O at 2.05–2.24 Å
Mn ×1 at 0.1510 0.2954 0.4395; neighbours 6 O at 2.08–2.24 Å
V ×1 at 0.3504 0.6902 0.0310; neighbours 6 O at 1.83–1.98 Å
V ×1 at 0.6606 0.3147 0.9706; neighbours 6 O at 1.79–2.03 Å
P ×1 at 0.4617 0.1931 0.2447; neighbours 4 O at 1.50–1.57 Å
P ×1 at 0.7380 0.7882 0.2492; neighbours 4 O at 1.48–1.59 Å
P ×1 at 0.0557 0.5174 0.2506; neighbours 4 O at 1.48–1.62 Å
P ×1 at 0.9485 0.4964 0.7581; neighbours 4 O at 1.50–1.58 Å
P ×1 at 0.2626 0.2150 0.7593; neighbours 4 O at 1.48–1.58 Å
P ×1 at 0.5351 0.8018 0.7500; neighbours 4 O at 1.48–1.62 Å
O ×1 at 0.4731 0.2602 0.1058; neighbours 1 P at 1.57 Å, 2 Li at 1.96–2.26 Å, 1 V at 1.98 Å
O ×1 at 0.2572 0.1179 0.2585; neighbours 1 P at 1.51 Å, 1 Li at 1.87 Å, 1 Mn at 2.18 Å
O ×1 at 0.4868 0.9995 0.1737; neighbours 1 P at 1.56 Å, 1 V at 1.90 Å, 1 Li at 2.11 Å
O ×1 at 0.5160 0.6788 0.1680; neighbours 1 P at 1.57 Å, 1 V at 1.91 Å, 1 Li at 1.95 Å
O ×1 at 0.7928 0.6438 0.1020; neighbours 1 P at 1.59 Å, 2 Li at 1.95–2.12 Å, 1 V at 2.03 Å
O ×1 at 0.8391 0.3457 0.1123; neighbours 1 P at 1.62 Å, 1 V at 1.79 Å, 1 Li at 2.44 Å
O ×1 at 0.6287 0.3696 0.4087; neighbours 1 P at 1.50 Å, 1 Li at 2.07 Å, 1 Mn at 2.14 Å
O ×1 at 0.8547 0.0126 0.2724; neighbours 1 P at 1.51 Å, 1 Li at 1.97 Å, 1 Mn at 2.19 Å
O ×1 at 0.7630 0.7815 0.4086; neighbours 1 P at 1.48 Å, 1 Mn at 2.05 Å
O ×1 at 0.1723 0.6580 0.1722; neighbours 1 P at 1.56 Å, 1 Li at 1.95 Å, 1 V at 1.95 Å
O ×1 at 0.1279 0.3788 0.2397; neighbours 1 P at 1.51 Å, 1 Li at 1.87 Å, 1 Mn at 2.24 Å
O ×1 at 0.0383 0.6454 0.4200; neighbours 1 P at 1.48 Å, 1 Mn at 2.13 Å
O ×1 at 0.9647 0.3693 0.5842; neighbours 1 P at 1.50 Å, 1 Li at 1.94 Å, 1 Mn at 2.17 Å
O ×1 at 0.8543 0.6122 0.7562; neighbours 1 P at 1.51 Å, 1 Li at 1.85 Å, 1 Mn at 2.19 Å
O ×1 at 0.8337 0.3408 0.8247; neighbours 1 P at 1.55 Å, 1 V at 1.95 Å, 1 Li at 1.96 Å
O ×1 at 0.2305 0.2064 0.5939; neighbours 1 P at 1.48 Å, 1 Mn at 2.08 Å
O ×1 at 0.1400 0.0002 0.7525; neighbours 1 P at 1.51 Å, 1 Li at 1.84 Å, 1 Mn at 2.19 Å
O ×1 at 0.3890 0.6213 0.5775; neighbours 1 P at 1.48 Å, 1 Mn at 2.08 Å
O ×1 at 0.1558 0.6856 0.8971; neighbours 1 P at 1.58 Å, 2 Li at 1.95–2.27 Å, 1 V at 1.98 Å
O ×1 at 0.2112 0.3673 0.9011; neighbours 1 P at 1.58 Å, 2 Li at 1.95–2.21 Å, 1 V at 1.98 Å
O ×1 at 0.4849 0.3179 0.8370; neighbours 1 P at 1.58 Å, 1 V at 1.90 Å, 1 Li at 2.04 Å
O ×1 at 0.5116 0.9955 0.8320; neighbours 1 P at 1.55 Å, 1 Li at 1.92 Å, 1 V at 1.95 Å
O ×1 at 0.7463 0.8845 0.7593; neighbours 1 P at 1.51 Å, 1 Li at 1.86 Å, 1 Mn at 2.24 Å
O ×1 at 0.4938 0.7103 0.8796; neighbours 1 P at 1.62 Å, 1 V at 1.83 Å, 1 Li at 2.00 Å
Volume 228.7 Å³ per formula unit, formation energy -1173 kcal/mol


# Polymorphs of CePrO4 (±4 kJ/mol)

a) R-3m, 77.5 Å³ per formula unit, relative energy 0.0 kJ/mol
   Ce: 8 O at 2.33 Å
   Pr: 8 O at 2.32 Å
   O: 1 Pr at 2.32 Å, 3 Ce at 2.33 Å
   O: 3 Pr at 2.32 Å, 1 Ce at 2.34 Å

b) P4/mmm, 77.5 Å³ per formula unit, relative energy 0.3 kJ/mol
   Ce: 8 O at 2.33 Å
   Pr: 8 O at 2.32 Å
   O: 2 Pr at 2.32 Å, 2 Ce at 2.33 Å


# Polymorphs of CePr4O10 (±7 meV/atom)

1) I4/m, 192.6 Å³ per formula unit, energy above the lowest 0 meV/atom; a = 8.477 Å, c = 5.362 Å
   Ce (0.000, 0.000, 0.000): 8 O at 2.33 Å
   Pr (0.900, 0.700, 0.500): 8 O at 2.32 Å
   O (0.000, 0.500, 0.250): 4 Pr at 2.32 Å
   O (0.900, 0.201, 0.749): 3 Pr at 2.32 Å, 1 Ce at 2.33 Å

2) I4/mmm, 192.6 Å³ per formula unit, energy above the lowest 0 meV/atom; a = 3.791 Å, c = 26.802 Å
   Ce (0.500, 0.500, 0.500): 8 O at 2.33 Å
   Pr (0.500, 0.500, 0.900): 8 O at 2.32 Å
   Pr (0.000, 0.000, 0.800): 8 O at 2.32 Å
   O (0.000, 0.500, 0.650): 4 Pr at 2.32 Å
   O (0.500, 0.000, 0.550): 2 Pr at 2.32 Å, 2 Ce at 2.33 Å
   O (0.500, 0.000, 0.750): 4 Pr at 2.32 Å

3) R-3m, 192.6 Å³ per formula unit, energy above the lowest 0 meV/atom; a = 3.791 Å, c = 46.432 Å
   Ce (0.333, 0.667, 0.667): 8 O at 2.33 Å
   Pr (0.667, 0.333, 0.933): 8 O at 2.31 Å
   Pr (0.333, 0.667, 0.867): 8 O at 2.31 Å
   O (0.333, 0.667, 0.717): 3 Pr at 2.32 Å, 1 Ce at 2.34 Å
   O (0.000, 0.000, 0.850): 4 Pr at 2.31 Å
   O (0.667, 0.333, 0.783): 4 Pr at 2.31 Å
   O (0.667, 0.333, 0.983): 1 Pr at 2.32 Å, 3 Ce at 2.33 Å
   O (0.333, 0.667, 0.916): 4 Pr at 2.32 Å


# Polymorphs of CePr3

1) Pm-3m, 133.5 Å³ per formula unit, relative energy 0 meV/atom; a = 5.110 Å
   Ce (0.500, 0.500, 0.500): 12 Pr at 3.61 Å
   Pr (0.500, 0.000, 0.000): 4 Ce at 3.61 Å, 8 Pr at 3.61 Å
2) I4/mmm, 133.6 Å³ per formula unit, relative energy 0 meV/atom; a = 5.108 Å, c = 10.245 Å
   Ce (0.500, 0.500, 0.500): 12 Pr at 3.61 Å
   Pr (0.000, 0.500, 0.250): 8 Pr at 3.61 Å, 4 Ce at 3.62 Å
   Pr (0.000, 0.000, 0.500): 4 Ce at 3.61 Å, 8 Pr at 3.62 Å


# Coordination of Pr by Cl alone, 63 crystal sites

neighbours,share
4,3%
6,46%
7,8%
8,6%
9,35%
other,2%


# Lowest-energy products of mixtures of solids, 0 K

PrCl3 + TmCl3: no products of lower energy found
ZnO + Sc2O3: no products of lower energy found
MgO + Sm2O3: no products of lower energy found
RuS2 + 4 Na → Ru + 2 Na2S   -541 ± 20 kJ/mol
KCl + V: no products of lower energy found
3 PbO2 + 4 Tb → 3 Pb + 2 Tb2O3   -2904 ± 20 kJ/mol
Cr2O3 + SrO → SrCr2O4   -65 ± 11 kJ/mol
2 CdO + Pu → 2 Cd + PuO2   -530 ± 10 kJ/mol


# E2CuPrCl6, E = K, Rb and Cs, space group Fm-3m (No. 225) (±0.7 kcal/mol per atom)

compound: K2CuPrCl6, Rb2CuPrCl6, Cs2CuPrCl6
a (Å): 10.394, 10.423, 10.504
formation energy (kcal/mol): -472, -483, -498


# Crystal structures (±0.03 eV per atom)

Pr3Cl
Space group R-3 (No. 148), 24 atoms in the conventional cell
Cell: a = 6.685 Å, c = 19.168 Å
Pr ×18 at 0.6644 0.0118 0.2418; neighbours 2 Cl at 2.86 Å
Cl ×6 at 0.3333 0.6667 0.3347; neighbours 6 Pr at 2.86 Å
Volume 123.7 Å³ per formula unit, formation energy -2.98 eV per formula unit

RbPr2Cl7
Space group Pnma (No. 62), 80 atoms in the conventional cell
Cell: a = 14.532 Å, b = 9.584 Å, c = 16.448 Å
Rb ×4 at 0.4156 0.7500 0.8969; neighbours 9 Cl at 3.11–3.80 Å
Rb ×4 at 0.0769 0.7500 0.9327; neighbours 10 Cl at 3.39–3.98 Å
Pr ×8 at 0.2448 0.5277 0.6617; neighbours 8 Cl at 2.78–2.92 Å
Pr ×4 at 0.2075 0.7500 0.4402; neighbours 8 Cl at 2.68–3.06 Å
Pr ×4 at 0.0092 0.7500 0.2453; neighbours 9 Cl at 2.78–3.24 Å
Cl ×8 at 0.4167 0.0761 0.6169; neighbours 2 Pr at 2.79–2.90 Å, 2 Rb at 3.46–3.98 Å
Cl ×8 at 0.2796 0.5280 0.9945; neighbours 2 Pr at 2.82 Å, 2 Rb at 3.32–3.77 Å
Cl ×4 at 0.3103 0.7500 0.1656; neighbours 3 Pr at 2.78–3.24 Å
Cl ×4 at 0.2484 0.7500 0.7740; neighbours 2 Pr at 2.82 Å, 2 Rb at 3.16–3.61 Å
Cl ×8 at 0.3357 0.0735 0.8040; neighbours 3 Pr at 2.86–2.98 Å, 1 Rb at 3.65 Å
Cl ×8 at 0.0681 0.5178 0.7331; neighbours 2 Pr at 2.82 Å, 2 Rb at 3.80–3.97 Å
Cl ×4 at 0.0176 0.7500 0.4195; neighbours 2 Pr at 2.78–2.87 Å, 1 Rb at 3.36 Å
Cl ×4 at 0.3777 0.7500 0.3775; neighbours 2 Pr at 2.68–2.78 Å
Cl ×4 at 0.3442 0.7500 0.5814; neighbours 3 Pr at 2.89–3.06 Å, 1 Rb at 3.39 Å
Cl ×4 at 0.1294 0.7500 0.5964; neighbours 3 Pr at 2.81–2.92 Å, 1 Rb at 3.11 Å
Volume 286.4 Å³ per formula unit, formation energy -26.17 eV per formula unit